Relaxed crystal structures (calculated, from a machine-learned potential, ±0.05 eV per atom)

### CsGaHP3O10
Space group P1 (No. 1), 16 atoms in the conventional cell
Cell: a = 6.210 Å, b = 6.237 Å, c = 6.309 Å, α = 87.89 °, β = 73.92 °, γ = 74.56 °
Cs ×1 at 0.5042 0.9554 0.0682
Ga ×1 at 0.9982 0.6089 0.3906
P ×1 at 0.8902 0.1440 0.4926
P ×1 at 0.1049 0.5125 0.8518
P ×1 at 0.4996 0.5115 0.4830
H ×1 at 0.0202 0.2023 0.8118
O ×1 at 0.8462 0.1399 0.7381
O ×1 at 0.1464 0.2575 0.8565
O ×1 at 0.3364 0.5553 0.3421
O ×1 at 0.6606 0.6579 0.4447
O ×1 at 0.9482 0.6177 0.7115
O ×1 at 0.0466 0.2892 0.3806
O ×1 at 0.0338 0.6218 0.0748
O ×1 at 0.9670 0.9224 0.3712
O ×1 at 0.3603 0.5440 0.7367
O ×1 at 0.6372 0.2589 0.4465
Volume 226.2 Å³ per formula unit, formation energy -38.44 eV per formula unit

### PbN
Space group Cm (No. 8), 8 atoms in the conventional cell
Cell: a = 6.114 Å, b = 3.531 Å, c = 7.459 Å, β = 90.23 °
Pb ×2 at 0.6684 0.0000 0.0971
Pb ×2 at 0.3329 0.0000 0.6571
N ×2 at 0.6657 0.0000 0.5495
N ×2 at 0.3342 0.0000 0.9464
Volume 40.3 Å³ per formula unit, formation energy 1.86 eV per formula unit

### Ca3Cu2Ge3O12
Space group Ia-3d (No. 230), 160 atoms in the conventional cell
Cell: a = 12.191 Å
Ca ×24 at 0.6250 0.0000 0.2500
Cu ×16 at 0.2500 0.2500 0.2500
Ge ×24 at 0.2500 0.6250 0.5000
O ×96 at 0.5991 0.1986 0.2166
Volume 226.5 Å³ per formula unit, formation energy -42.32 eV per formula unit

### PdAgZn2
Space group Cm (No. 8), 8 atoms in the conventional cell
Cell: a = 9.569 Å, b = 2.910 Å, c = 4.469 Å, β = 109.87 °
Zn ×2 at 0.2441 0.5000 0.2972
Zn ×2 at 0.0018 0.0000 0.9462
Ag ×2 at 0.9942 0.5000 0.4469
Pd ×2 at 0.2599 0.0000 0.8097
Volume 58.5 Å³ per formula unit, formation energy -1.30 eV per formula unit

### Mg3Cd
Space group Imm2 (No. 44), 8 atoms in the conventional cell
Cell: a = 3.178 Å, b = 10.146 Å, c = 5.388 Å
Mg ×2 at 0.0000 0.0000 0.3433
Mg ×4 at 0.5000 0.7438 0.4960
Cd ×2 at 0.0000 0.5000 0.3306
Volume 86.9 Å³ per formula unit, formation energy -0.15 eV per formula unit

### CaMo2O4
Space group P1 (No. 1), 56 atoms in the conventional cell
Cell: a = 5.941 Å, b = 6.370 Å, c = 20.821 Å, α = 87.54 °, β = 82.14 °, γ = 63.77 °
Ca ×1 at 0.8228 0.3796 0.0288
Ca ×1 at 0.2848 0.3638 0.1199
Ca ×1 at 0.2888 0.1256 0.2774
Ca ×1 at 0.7000 0.1527 0.3707
Ca ×1 at 0.2637 0.8925 0.6248
Ca ×1 at 0.4760 0.5228 0.4938
Ca ×1 at 0.7902 0.5551 0.8764
Ca ×1 at 0.0065 0.2384 0.7510
Mo ×1 at 0.2222 0.8849 0.1297
Mo ×1 at 0.9847 0.7913 0.2329
Mo ×1 at 0.7886 0.8841 0.1276
Mo ×1 at 0.8766 0.9240 0.5205
Mo ×1 at 0.7518 0.6544 0.3705
Mo ×1 at 0.6788 0.4477 0.2279
Mo ×1 at 0.2877 0.6037 0.8331
Mo ×1 at 0.1716 0.6542 0.3709
Mo ×1 at 0.2775 0.3933 0.6261
Mo ×1 at 0.1067 0.1213 0.4791
Mo ×1 at 0.6946 0.3998 0.6238
Mo ×1 at 0.3190 0.0601 0.8845
Mo ×1 at 0.7460 0.0620 0.8843
Mo ×1 at 0.7044 0.8850 0.7175
Mo ×1 at 0.5183 0.9864 0.0004
Mo ×1 at 0.2226 0.6256 0.9412
O ×1 at 0.6540 0.1403 0.0609
O ×1 at 0.4148 0.0266 0.1741
O ×1 at 0.1822 0.1359 0.0615
O ×1 at 0.5973 0.7447 0.0747
O ×1 at 0.8711 0.1093 0.1814
O ×1 at 0.0761 0.9328 0.3053
O ×1 at 0.3515 0.5907 0.1897
O ×1 at 0.8452 0.8210 0.4356
O ×1 at 0.6595 0.9084 0.3006
O ×1 at 0.1212 0.7055 0.0688
O ×1 at 0.0641 0.5090 0.3006
O ×1 at 0.8977 0.5724 0.1772
O ×1 at 0.6320 0.6643 0.5663
O ×1 at 0.3546 0.8338 0.4220
O ×1 at 0.8589 0.3440 0.4276
O ×1 at 0.3864 0.5592 0.6863
O ×1 at 0.1183 0.6875 0.5678
O ×1 at 0.5443 0.5145 0.3192
O ×1 at 0.5991 0.2082 0.5638
O ×1 at 0.3166 0.3674 0.4257
O ×1 at 0.8794 0.5631 0.6830
O ×1 at 0.1933 0.3396 0.8245
O ×1 at 0.3918 0.0975 0.6848
O ×1 at 0.9425 0.2034 0.9312
O ×1 at 0.6493 0.3425 0.8236
O ×1 at 0.0977 0.2381 0.5686
O ×1 at 0.1167 0.9441 0.8226
O ×1 at 0.8499 0.0871 0.6787
O ×1 at 0.4042 0.2744 0.9428
O ×1 at 0.8594 0.7673 0.9525
O ×1 at 0.6467 0.8947 0.8130
O ×1 at 0.4404 0.7645 0.9527
Volume 87.5 Å³ per formula unit, formation energy -13.95 eV per formula unit

### Hf4Co4Si7
Space group I4/mmm (No. 139), 60 atoms in the conventional cell
Cell: a = 12.793 Å, c = 5.036 Å
Hf ×8 at 0.6376 0.6376 0.5000
Hf ×8 at 0.5000 0.3036 0.0000
Co ×16 at 0.3520 0.8520 0.2500
Si ×8 at 0.2904 0.2904 0.0000
Si ×8 at 0.5000 0.0916 0.0000
Si ×4 at 0.5000 0.5000 0.7515
Si ×8 at 0.5000 0.7998 0.5000
Volume 206.0 Å³ per formula unit, formation energy -11.86 eV per formula unit

### C2H4Cl6N6Te
Space group P-1 (No. 2), 19 atoms in the conventional cell
Cell: a = 6.942 Å, b = 7.313 Å, c = 7.449 Å, α = 89.06 °, β = 88.64 °, γ = 65.20 °
Te ×1 at 0.0000 0.0000 0.0000
H ×2 at 0.1800 0.5092 0.9000
H ×2 at 0.4012 0.2952 0.9841
C ×2 at 0.3619 0.3155 0.7202
N ×2 at 0.3116 0.3772 0.8789
N ×2 at 0.4895 0.1807 0.5978
N ×2 at 0.3283 0.3377 0.5406
Cl ×2 at 0.3537 0.8882 0.8308
Cl ×2 at 0.0946 0.2205 0.2063
Cl ×2 at 0.8392 0.2976 0.7872
Volume 343.1 Å³ per formula unit, formation energy 1.36 eV per formula unit